Relaxed crystal structures (computed, machine-learned potential, ±1.2 kcal/mol per atom)

LuI3O9
Space group P2_1/c (No. 14), 52 atoms in the conventional cell
Cell: a = 8.611 Å, b = 5.954 Å, c = 16.238 Å, β = 114.70 °
Lu ×4 at 0.3522 0.7891 0.8956; neighbours 8 O at 2.25–2.70 Å
I ×4 at 0.1464 0.3495 0.4789; neighbours 4 O at 1.82–2.41 Å
I ×4 at 0.0802 0.4028 0.1988; neighbours 3 O at 1.81 Å
I ×4 at 0.4228 0.6867 0.1426; neighbours 3 O at 1.80–1.82 Å
O ×4 at 0.8506 0.0634 0.9398; neighbours 2 I at 1.83–2.41 Å
O ×4 at 0.5912 0.8959 0.1695; neighbours 1 I at 1.82 Å, 1 Lu at 2.30 Å
O ×4 at 0.8412 0.3216 0.7562; neighbours 1 I at 1.81 Å, 1 Lu at 2.34 Å
O ×4 at 0.6242 0.6282 0.4892; neighbours 1 I at 1.83 Å, 2 Lu at 2.25–2.70 Å
O ×4 at 0.1527 0.0857 0.6090; neighbours 1 I at 1.81 Å
O ×4 at 0.6259 0.3717 0.9741; neighbours 1 I at 1.80 Å, 1 Lu at 2.26 Å
O ×4 at 0.1078 0.9725 0.8813; neighbours 1 I at 1.82 Å, 1 Lu at 2.29 Å
O ×4 at 0.8593 0.4899 0.1376; neighbours 1 I at 1.82 Å, 1 Lu at 2.35 Å
O ×4 at 0.5566 0.4403 0.1856; neighbours 1 I at 1.81 Å, 1 Lu at 2.26 Å
Volume 189.1 Å³ per formula unit, formation energy -329 kcal/mol

RuTl3
Space group P-1 (No. 2), 8 atoms in the conventional cell
Cell: a = 5.331 Å, b = 5.346 Å, c = 6.969 Å, α = 72.69 °, β = 87.30 °, γ = 74.14 °
Tl ×2 at 0.7234 0.0199 0.1338; neighbours 3 Ru at 2.73–2.90 Å, 9 Tl at 3.18–3.62 Å
Tl ×2 at 0.1423 0.4117 0.2178; neighbours 3 Ru at 2.70–2.88 Å, 9 Tl at 3.11–3.62 Å
Tl ×2 at 0.3139 0.7920 0.4414; neighbours 2 Ru at 2.75–2.88 Å, 8 Tl at 3.10–3.60 Å
Ru ×2 at 0.3809 0.4658 0.8338; neighbours 8 Tl at 2.70–2.90 Å, 1 Ru at 2.85 Å
Volume 91.1 Å³ per formula unit, formation energy 21 kcal/mol

Co6O5F7
Space group C2 (No. 5), 36 atoms in the conventional cell
Cell: a = 6.279 Å, b = 6.644 Å, c = 9.079 Å, β = 91.41 °
Co ×2 at 0.0000 0.0021 0.5000; neighbours 2 O at 1.84 Å, 4 F at 2.01 Å
Co ×4 at 0.5361 0.5080 0.1601; neighbours 2 O at 1.78–1.92 Å, 4 F at 2.00–2.05 Å
Co ×4 at 0.9999 0.5043 0.3434; neighbours 3 O at 1.86–1.99 Å, 3 F at 2.02–2.12 Å
Co ×2 at 0.0000 0.4657 0.0000; neighbours 3 O at 1.80–1.98 Å, 3 F at 2.03–2.18 Å
O ×2 at 0.0000 0.1954 0.0000; neighbours 3 Co at 1.80–1.92 Å
O ×4 at 0.2063 0.5036 0.4933; neighbours 3 Co at 1.84–1.99 Å
O ×4 at 0.1809 0.5004 0.8268; neighbours 3 Co at 1.78–1.98 Å
F ×4 at 0.0053 0.1989 0.3307; neighbours 3 Co at 2.01–2.03 Å
F ×4 at 0.2176 0.4981 0.1679; neighbours 3 Co at 2.00–2.12 Å
F ×4 at 0.0051 0.8080 0.3300; neighbours 3 Co at 2.01–2.05 Å
F ×2 at 0.0000 0.7945 0.0000; neighbours 3 Co at 2.04–2.18 Å
Volume 189.3 Å³ per formula unit, formation energy -691 kcal/mol

CaCO3
Space group P-1 (No. 2), 10 atoms in the conventional cell
Cell: a = 3.836 Å, b = 4.999 Å, c = 6.490 Å, α = 95.58 °, β = 106.48 °, γ = 90.33 °
Ca ×2 at 0.1014 0.3126 0.7572; neighbours 8 O at 2.33–3.01 Å
C ×2 at 0.5055 0.8009 0.7513; neighbours 3 O at 1.27–1.29 Å
O ×2 at 0.6197 0.0454 0.7913; neighbours 1 C at 1.27 Å, 2 Ca at 2.35–2.37 Å
O ×2 at 0.6814 0.6145 0.8576; neighbours 1 C at 1.29 Å, 3 Ca at 2.39–2.57 Å
O ×2 at 0.7994 0.2656 0.3892; neighbours 1 C at 1.28 Å, 3 Ca at 2.33–3.01 Å
Volume 59.4 Å³ per formula unit, formation energy -291 kcal/mol

Relaxed crystal structure (±0.05 eV/atom)

### Sr3FeN3
Space group P6_3/m (No. 176), 14 atoms in the conventional cell
Cell: a = 7.591 Å, c = 5.254 Å
Sr ×6 at 0.7246 0.0849 0.2500; neighbours 5 N at 2.63–2.78 Å
Fe ×2 at 0.3333 0.6667 0.2500; neighbours 3 N at 1.76 Å
N ×6 at 0.6883 0.1134 0.7500; neighbours 1 Fe at 1.76 Å, 5 Sr at 2.63–2.78 Å
Volume 131.1 Å³ per formula unit, formation energy -0.654 eV/atom